Relaxed crystal structure (computed, from a machine-learned potential, ±0.05 eV/atom)

### BaH16O10
Space group P2/c (No. 13), 54 atoms in the conventional cell
Cell: a = 6.469 Å, b = 6.453 Å, c = 11.259 Å, β = 90.29 °
Ba ×2 at 0.5000 0.9963 0.7500; neighbours 8 O at 2.77 Å
H ×4 at 0.0423 0.0382 0.6307; neighbours 1 O at 0.98 Å
H ×4 at 0.0956 0.2741 0.6494; neighbours 1 O at 1.00 Å
H ×4 at 0.8937 0.7181 0.6451; neighbours 1 O at 1.00 Å
H ×4 at 0.8263 0.8477 0.5329; neighbours 1 O at 0.98 Å
H ×4 at 0.2147 0.5995 0.6454; neighbours 1 O at 1.00 Å
H ×4 at 0.3459 0.6712 0.5351; neighbours 1 O at 0.98 Å
H ×4 at 0.7714 0.3985 0.6495; neighbours 1 O at 1.00 Å
H ×4 at 0.5365 0.4538 0.6302; neighbours 1 O at 0.98 Å
O ×4 at 0.9959 0.4959 0.6839; neighbours 1 O at 1.49 Å
O ×4 at 0.1562 0.1376 0.6255; neighbours 2 H at 0.98–1.00 Å, 1 Ba at 2.78 Å
O ×4 at 0.8335 0.8537 0.6197; neighbours 2 H at 0.98–1.00 Å, 1 Ba at 2.77 Å
O ×4 at 0.3506 0.6606 0.6218; neighbours 2 H at 0.98–1.00 Å, 1 Ba at 2.77 Å
O ×4 at 0.6353 0.3395 0.6238; neighbours 2 H at 0.98–1.00 Å, 1 Ba at 2.78 Å
Volume 235.0 Å³ per formula unit, formation energy -1.243 eV/atom


Relaxed crystal structures (±0.05 eV per atom)

BaH2O2
Space group P2_1/c (No. 14), 40 atoms in the conventional cell
Cell: a = 7.298 Å, b = 7.365 Å, c = 11.036 Å, β = 124.07 °
Ba ×4; neighbours 8 O at 2.71–3.27 Å
Ba ×4; neighbours 9 O at 2.64–3.43 Å
H ×4; neighbours 1 O at 0.97 Å
H ×4; neighbours 1 O at 0.97 Å
H ×4; neighbours 1 O at 0.97 Å
H ×4; neighbours 1 O at 0.97 Å
O ×4; neighbours 1 H at 0.97 Å, 4 Ba at 2.74–2.83 Å
O ×4; neighbours 1 H at 0.97 Å, 4 Ba at 2.71–2.79 Å
O ×4; neighbours 1 H at 0.97 Å, 5 Ba at 2.72–3.43 Å
O ×4; neighbours 1 H at 0.97 Å, 4 Ba at 2.64–3.27 Å
Volume 61.4 Å³ per formula unit, formation energy −10.02 eV per formula unit

BaH4O6
Space group C2/c (No. 15), 44 atoms in the conventional cell
Cell: a = 8.108 Å, b = 8.819 Å, c = 6.289 Å, β = 92.98 °
Ba ×4; neighbours 14 O at 2.75–3.56 Å
H ×8; neighbours 1 O at 1.04 Å
H ×8; neighbours 1 O at 1.01 Å
O ×8; neighbours 1 H at 1.04 Å, 1 O at 1.46 Å, 3 Ba at 2.80–3.56 Å
O ×8; neighbours 1 H at 1.01 Å, 1 O at 1.46 Å, 2 Ba at 2.84–3.19 Å
O ×8; neighbours 1 O at 1.49 Å, 2 Ba at 2.75–2.80 Å
Volume 112.3 Å³ per formula unit, formation energy −11.85 eV per formula unit